Lowest-energy products of mixtures of solids, 0 K (calculated)

3 NbBr5 + 5 Y = 3 Nb + 5 YBr3
Formation energies (kJ/mol): NbBr5 -535.4; Y 0.0; Nb 0.0; YBr3 -834.0.
ΔE = 3×(0.0) + 5×(-834.0) − 3×(-535.4) − 5×(0.0) ≈ -2564 ± 40 kJ/mol

Sb2S3 + 2 Pr = 2 Sb + Pr2S3
Formation energies (kJ/mol): Sb2S3 -147.3; Pr 0.0; Sb 0.0; Pr2S3 -1170.7.
ΔE = 2×(0.0) + 1×(-1170.7) − 1×(-147.3) − 2×(0.0) ≈ -1023 ± 20 kJ/mol